Crystal structures of Lu2GeO5 (calculated, machine-learned potential, ±1.2 kcal/mol)

a) Pnma, 98.7 Å³ per formula unit, energy above the lowest 0.7 kcal/mol; a = 10.045 Å, b = 3.613 Å, c = 10.875 Å
   Lu (0.612, 0.250, 0.780): 7 O at 2.24–2.36 Å
   Lu (0.636, 0.250, 0.445): 7 O at 2.25–2.32 Å
   Ge (0.673, 0.250, 0.121): 5 O at 1.73–1.89 Å
   O (0.493, 0.250, 0.606): 4 Lu at 2.24–2.29 Å
   O (0.504, 0.250, 0.153): 1 Ge at 1.73 Å, 2 Lu at 2.27 Å
   O (0.730, 0.750, 0.119): 2 Ge at 1.89 Å, 2 Lu at 2.32–2.36 Å
   O (0.745, 0.750, 0.770): 1 Ge at 1.82 Å, 3 Lu at 2.25 Å
   O (0.725, 0.250, 0.962): 1 Ge at 1.80 Å, 3 Lu at 2.28 Å
b) C2/c, 93.8 Å³ per formula unit, energy above the lowest 18.3 kcal/mol; a = 11.209 Å, b = 5.087 Å, c = 7.052 Å, β = 111.1 °
   Lu (0.845, 0.545, 0.195): 8 O at 2.12–3.15 Å
   Ge (0.000, 0.000, 0.500): 6 O at 1.82–1.98 Å
   O (0.841, 0.207, 0.386): 1 Ge at 1.98 Å, 3 Lu at 2.12–2.51 Å
   O (0.902, 0.283, 0.008): 1 Ge at 1.82 Å, 4 Lu at 2.13–3.15 Å
   O (0.000, 0.852, 0.250): 2 Ge at 1.92 Å, 2 Lu at 2.27 Å
c) P2_1/c, 101.5 Å³ per formula unit, energy above the lowest 0.0 kcal/mol; a = 9.127 Å, b = 6.780 Å, c = 6.624 Å, β = 98.0 °
   Lu (0.031, 0.119, 0.228): 7 O at 2.17–2.52 Å
   Lu (0.348, 0.144, 0.975): 7 O at 2.17–2.40 Å
   Ge (0.301, 0.603, 0.980): 4 O at 1.72–1.78 Å
   O (0.108, 0.853, 0.471): 1 Ge at 1.78 Å, 3 Lu at 2.32–2.52 Å
   O (0.105, 0.380, 0.412): 4 Lu at 2.17–2.28 Å
   O (0.281, 0.068, 0.274): 1 Ge at 1.78 Å, 3 Lu at 2.22–2.40 Å
   O (0.403, 0.683, 0.485): 1 Ge at 1.72 Å, 2 Lu at 2.27 Å
   O (0.365, 0.426, 0.159): 1 Ge at 1.73 Å, 2 Lu at 2.17–2.26 Å
d) C2/c, 107.1 Å³ per formula unit, energy above the lowest 1.6 kcal/mol; a = 14.658 Å, b = 6.714 Å, c = 10.252 Å, β = 121.9 °
   Lu (0.363, 0.127, 0.662): 6 O at 2.15–2.28 Å
   Lu (0.536, 0.759, 0.966): 7 O at 2.15–2.65 Å
   Ge (0.186, 0.904, 0.308): 4 O at 1.73–1.76 Å
   O (0.084, 0.990, 0.130): 1 Ge at 1.74 Å, 2 Lu at 2.24–2.30 Å
   O (0.295, 0.423, 0.554): 1 Ge at 1.73 Å, 2 Lu at 2.23 Å
   O (0.383, 0.799, 0.673): 1 Ge at 1.76 Å, 3 Lu at 2.22–2.65 Å
   O (0.195, 0.343, 0.177): 1 Ge at 1.73 Å, 2 Lu at 2.23–2.26 Å
   O (0.517, 0.098, 0.897): 4 Lu at 2.15–2.36 Å

Crystal structures of Lu2H16S3O20 (±30 kJ/mol)

A) C2/c, 384.4 Å³ per formula unit, energy above the lowest 0.0 kJ/mol
   Lu: 8 O at 2.23–2.42 Å
   H: 1 O at 0.97 Å
   S: 4 O at 1.46–1.50 Å
   O: 0 to 1 S at 1.46–1.50 Å, 0 to 1 Lu at 2.23–2.42 Å, 0 to 2 H at 0.97 Å
B) Cc, 385.5 Å³ per formula unit, energy above the lowest 694.4 kJ/mol
   Lu: 8 O at 2.22–2.54 Å
   H: 0 to 1 O at 0.97–0.99 Å, 0 to 1 H at 0.74 Å
   S: 4 O at 1.46–1.49 Å
   O: 0 to 1 S at 1.46–1.49 Å, 0 to 1 Lu at 2.22–2.54 Å, 0 to 2 H at 0.97–0.99 Å

Crystal structures of Lu2O3 (±0.8 kcal/mol)

a) C2/m, 63.9 Å³ per formula unit, energy above the lowest 4.5 kcal/mol
   Lu: 7 O at 2.18–2.47 Å
   Lu: 7 O at 2.18–2.66 Å
   Lu: 7 O at 2.13–3.12 Å
   O: 5 Lu at 2.18–3.12 Å
   O: 5 Lu at 2.19–2.41 Å
   O: 4 Lu at 2.13–2.19 Å
   O: 4 Lu at 2.15–2.37 Å
   O: 6 Lu at 2.40–2.66 Å
b) Ia-3, 69.2 Å³ per formula unit, energy above the lowest 0.0 kcal/mol
   Lu: 6 O at 2.19–2.28 Å
   Lu: 6 O at 2.23 Å
   O: 4 Lu at 2.19–2.28 Å
c) P-3m1, 62.9 Å³ per formula unit, energy above the lowest 8.9 kcal/mol
   Lu: 7 O at 2.14–2.50 Å
   O: 4 Lu at 2.14–2.27 Å
   O: 6 Lu at 2.50 Å

Crystal structures of Lu2P4O13 (±3 kcal/mol)

A) C2/c, 235.2 Å³ per formula unit, relative energy 6.0 kcal/mol; a = 11.665 Å, b = 6.644 Å, c = 12.700 Å, β = 107.1 °
   Lu: 8 O at 2.17–2.61 Å
   P: 4 O at 1.48–1.59 Å
   O: 1 to 2 P at 1.48–1.59 Å, 0 to 2 Lu at 2.17–2.61 Å

B) P2_1/c, 273.4 Å³ per formula unit, relative energy 4.0 kcal/mol; a = 8.752 Å, b = 9.460 Å, c = 13.805 Å, β = 106.9 °
   Lu: 6 O at 2.12–2.32 Å
   P: 4 O at 1.48–1.60 Å
   O: 1 to 2 P at 1.48–1.60 Å, 0 to 2 Lu at 2.12–2.32 Å

C) P2_1/c, 262.5 Å³ per formula unit, relative energy 0.0 kcal/mol; a = 8.908 Å, b = 9.100 Å, c = 13.592 Å, β = 107.6 °
   Lu: 6 to 7 O at 2.11–3.04 Å
   P: 4 O at 1.48–1.60 Å
   O: 1 to 2 P at 1.48–1.60 Å, 0 to 2 Lu at 2.11–3.04 Å

Crystal structures of Lu2Sb2O7 (±7 meV/atom)

a) Ima2, 137.4 Å³ per formula unit, relative energy 0 meV/atom
   Lu: 7 to 8 O at 2.18–2.62 Å
   Sb: 4 to 6 O at 1.94–2.39 Å
   O: 1 to 2 Sb at 1.94–2.39 Å, 1 to 3 Lu at 2.18–2.62 Å

b) P3_1, 141.2 Å³ per formula unit, relative energy 22 meV/atom
   Lu: 7 to 8 O at 2.15–2.74 Å
   Sb: 3 to 6 O at 1.90–2.43 Å
   O: 1 to 2 Sb at 1.90–2.43 Å, 0 to 3 Lu at 2.15–2.74 Å

Crystal structures of Lu2SiO5 (±1.2 kcal/mol)

A) P2_1/c, 95.7 Å³ per formula unit, energy above the lowest 2.9 kcal/mol
   Lu: 7 O at 2.16–2.51 Å
   Lu: 8 O at 2.20–3.06 Å
   Si: 4 O at 1.60–1.66 Å
   O: 4 Lu at 2.16–2.26 Å
   O: 1 Si at 1.60 Å, 2 Lu at 2.27–2.33 Å
   O: 1 Si at 1.66 Å, 3 Lu at 2.32–2.51 Å
   O: 1 Si at 1.65 Å, 3 Lu at 2.20–2.41 Å
   O: 1 Si at 1.62 Å, 3 Lu at 2.21–3.06 Å

B) C2/c, 101.6 Å³ per formula unit, energy above the lowest 0.0 kcal/mol
   Lu: 7 O at 2.15–3.09 Å
   Lu: 7 O at 2.15–2.59 Å
   Si: 4 O at 1.61–1.64 Å
   O: 4 Lu at 2.15–2.33 Å
   O: 1 Si at 1.62 Å, 2 Lu at 2.22 Å
   O: 1 Si at 1.61 Å, 2 Lu at 2.23–2.26 Å
   O: 1 Si at 1.62 Å, 3 Lu at 2.24–3.09 Å
   O: 1 Si at 1.64 Å, 3 Lu at 2.23–2.59 Å